Relaxed crystal structures (computed, from a machine-learned potential, ±0.05 eV per atom)

### Ti10FeSb5
Space group I422 (No. 97), 32 atoms in the conventional cell
Cell: a = 10.425 Å, c = 5.224 Å
Ti ×16 at 0.7187 0.5753 0.2600
Ti ×4 at 0.0000 0.5000 0.0000
Fe ×2 at 0.0000 0.0000 0.0000
Sb ×8 at 0.1634 0.6634 0.2500
Sb ×2 at 0.0000 0.0000 0.5000
Volume 283.9 Å³ per formula unit, formation energy -8.97 eV per formula unit

### YbRu4B4
Space group I4_1/acd (No. 142), 72 atoms in the conventional cell, origin choice 2
Cell: a = 7.388 Å, c = 14.966 Å
Yb ×8 at 0.5000 0.7500 0.1250
B ×32 at 0.3323 0.8888 0.9563
Ru ×32 at 0.3847 0.0994 0.0633
Volume 102.1 Å³ per formula unit, formation energy -3.48 eV per formula unit

### LiSrAl3N4
Space group P-1 (No. 2), 36 atoms in the conventional cell
Cell: a = 5.825 Å, b = 7.454 Å, c = 9.890 Å, α = 83.68 °, β = 76.84 °, γ = 79.61 °
Sr ×2 at 0.9958 0.8659 0.8727
Sr ×2 at 0.9768 0.6157 0.6283
Li ×2 at 0.5319 0.6742 0.8878
Li ×2 at 0.7904 0.8200 0.3553
Al ×2 at 0.4478 0.0458 0.8766
Al ×2 at 0.8251 0.0596 0.6019
Al ×2 at 0.8316 0.2918 0.8525
Al ×2 at 0.1789 0.4431 0.8998
Al ×2 at 0.5309 0.4389 0.6246
Al ×2 at 0.4371 0.7967 0.6329
N ×2 at 0.6511 0.1324 0.9718
N ×2 at 0.6273 0.6447 0.4956
N ×2 at 0.6158 0.9164 0.7204
N ×2 at 0.8486 0.0687 0.4073
N ×2 at 0.1691 0.2047 0.8561
N ×2 at 0.8377 0.5237 0.9111
N ×2 at 0.8024 0.2912 0.6671
N ×2 at 0.3409 0.5911 0.7614
Volume 102.6 Å³ per formula unit, formation energy -12.15 eV per formula unit

### Ti3O
Space group P1 (No. 1), 100 atoms in the conventional cell
Cell: a = 10.153 Å, b = 11.053 Å, c = 12.643 Å, α = 94.21 °, β = 91.23 °, γ = 90.75 °
Ti: neighbours 0 to 5 O at 1.95–2.59 Å, 10 to 15 Ti at 2.58–4.00 Å
O: neighbours 5 to 6 Ti at 1.95–2.59 Å
Volume 56.6 Å³ per formula unit, formation energy -4.90 eV per formula unit